# Relaxed crystal structures (calculated, ±0.7 kcal/mol per atom)

### CaMg6CrO8
Space group P4/mmm (No. 123), 16 atoms in the conventional cell
Cell: a = 4.341 Å, c = 8.484 Å
Ca ×1 at 0.5000 0.5000 0.0000; neighbours 6 O at 2.17–2.25 Å
Mg ×1 at 0.5000 0.5000 0.5000; neighbours 6 O at 1.99–2.17 Å
Mg ×1 at 0.0000 0.0000 0.5000; neighbours 6 O at 2.10–2.17 Å
Mg ×4 at 0.0000 0.5000 0.7439; neighbours 6 O at 2.07–2.17 Å
Cr ×1 at 0.0000 0.0000 0.0000; neighbours 6 O at 2.14–2.17 Å
O ×2 at 0.5000 0.5000 0.7350; neighbours 5 Mg at 1.99–2.17 Å, 1 Ca at 2.25 Å
O ×2 at 0.0000 0.0000 0.7481; neighbours 5 Mg at 2.10–2.17 Å, 1 Cr at 2.14 Å
O ×2 at 0.0000 0.5000 0.0000; neighbours 2 Ca at 2.17 Å, 2 Cr at 2.17 Å, 2 Mg at 2.17 Å
O ×2 at 0.0000 0.5000 0.5000; neighbours 6 Mg at 2.07–2.17 Å
Volume 159.8 Å³ per formula unit, formation energy -1063 kcal/mol
Same arrangement of atoms: Mg6YTiO8, Mg6YHfO8, Mg6NiTiO8, CaMg6HfO8

---

### Ca5Nd5Mn9CrO30
Space group P1 (No. 1), 100 atoms in the conventional cell
Cell: a = 5.337 Å, b = 5.387 Å, c = 37.822 Å, α = 89.98 °, β = 89.99 °, γ = 89.98 °
Ca: neighbours 10 O at 2.32–3.06 Å
Nd: neighbours 12 O at 2.34–3.29 Å
Mn: neighbours 6 O at 1.85–2.03 Å
Cr: neighbours 6 O at 1.94–1.99 Å
O: neighbours 1 to 2 Mn at 1.85–2.03 Å, 0 to 4 Ca at 2.32–3.06 Å, 0 to 4 Nd at 2.34–3.29 Å, 0 to 1 Cr at 1.94–1.99 Å
Volume 543.7 Å³ per formula unit, formation energy -3237 kcal/mol

---

### Ca4Mn3CrO10
Space group P1 (No. 1), 72 atoms in the conventional cell
Cell: a = 5.469 Å, b = 10.704 Å, c = 15.011 Å, α = 90.83 °, β = 90.87 °, γ = 90.35 °
Ca: neighbours 7 to 10 O at 2.22–3.15 Å
Mn: neighbours 3 to 6 O at 1.84–2.29 Å
Cr: neighbours 4 to 6 O at 1.71–2.04 Å
O: neighbours 0 to 2 Mn at 1.84–2.29 Å, 2 to 4 Ca at 2.22–3.15 Å, 0 to 2 Cr at 1.71–2.04 Å
Volume 219.6 Å³ per formula unit, formation energy -1067 kcal/mol

---

### Ca4Mn3CrO12
Space group P4/mmm (No. 123), 20 atoms in the conventional cell
Cell: a = 7.462 Å, c = 3.724 Å
Ca ×4 at 0.2524 0.2524 0.5000; neighbours 12 O at 2.61–2.66 Å
Mn ×2 at 0.0000 0.5000 0.0000; neighbours 6 O at 1.86 Å
Mn ×1 at 0.5000 0.5000 0.0000; neighbours 6 O at 1.86 Å
Cr ×1 at 0.0000 0.0000 0.0000; neighbours 6 O at 1.86 Å
O ×4 at 0.0000 0.2510 0.0000; neighbours 1 Mn at 1.86 Å, 1 Cr at 1.87 Å, 4 Ca at 2.65 Å
O ×4 at 0.5000 0.2502 0.0000; neighbours 2 Mn at 1.86 Å, 4 Ca at 2.62 Å
O ×1 at 0.0000 0.0000 0.5000; neighbours 2 Cr at 1.86 Å, 4 Ca at 2.66 Å
O ×2 at 0.0000 0.5000 0.5000; neighbours 2 Mn at 1.86 Å, 4 Ca at 2.64 Å
O ×1 at 0.5000 0.5000 0.5000; neighbours 2 Mn at 1.86 Å, 4 Ca at 2.61 Å
Volume 207.4 Å³ per formula unit, formation energy -1156 kcal/mol

---

### Ca8Mn7CrO22
Space group P1 (No. 1), 38 atoms in the conventional cell
Cell: a = 7.482 Å, b = 7.485 Å, c = 7.597 Å, α = 91.05 °, β = 90.37 °, γ = 90.15 °
Ca ×1 at 0.2487 0.7612 0.2360; neighbours 9 O at 2.32–3.14 Å
Ca ×1 at 0.2774 0.7457 0.7366; neighbours 10 O at 2.35–3.04 Å
Ca ×1 at 0.7564 0.7405 0.2138; neighbours 9 O at 2.30–3.11 Å
Ca ×1 at 0.7772 0.7366 0.7268; neighbours 9 O at 2.31–3.00 Å
Ca ×1 at 0.2463 0.2743 0.2548; neighbours 9 O at 2.23–3.14 Å
Ca ×1 at 0.2371 0.2533 0.7311; neighbours 10 O at 2.27–3.08 Å
Ca ×1 at 0.7389 0.2344 0.2840; neighbours 8 O at 2.33–2.72 Å
Ca ×1 at 0.7233 0.2627 0.7589; neighbours 10 O at 2.37–3.14 Å
Mn ×1 at 0.0020 0.9966 0.5035; neighbours 5 O at 1.89–1.99 Å
Mn ×1 at 0.4968 0.0112 0.0182; neighbours 6 O at 1.91–2.22 Å
Mn ×1 at 0.5005 0.9967 0.5039; neighbours 6 O at 1.83–2.04 Å
Mn ×1 at 0.0008 0.4991 0.9896; neighbours 6 O at 1.88–2.03 Å
Mn ×1 at 0.0014 0.5034 0.4806; neighbours 6 O at 1.91–1.95 Å
Mn ×1 at 0.4947 0.5016 0.9920; neighbours 5 O at 1.88–1.93 Å
Mn ×1 at 0.4978 0.4996 0.5057; neighbours 5 O at 1.90–1.91 Å
Cr ×1 at 0.0062 0.0027 0.9793; neighbours 5 O at 1.73–1.97 Å
O ×1 at 0.0278 0.9462 0.7581; neighbours 1 Cr at 1.73 Å, 1 Mn at 1.99 Å, 3 Ca at 2.40–2.79 Å
O ×1 at 0.5235 0.9537 0.2679; neighbours 2 Mn at 1.83–1.96 Å, 3 Ca at 2.40–2.64 Å
O ×1 at 0.4769 0.0431 0.7682; neighbours 2 Mn at 1.92–2.04 Å, 3 Ca at 2.41–2.68 Å
O ×1 at 0.9541 0.4552 0.2313; neighbours 2 Mn at 1.91–1.95 Å, 3 Ca at 2.35–2.61 Å
O ×1 at 0.0387 0.5412 0.7297; neighbours 2 Mn at 1.93–2.03 Å, 3 Ca at 2.35–2.62 Å
O ×1 at 0.4560 0.4638 0.7485; neighbours 2 Mn at 1.89 Å, 3 Ca at 2.27–2.51 Å
O ×1 at 0.0104 0.7471 0.0368; neighbours 1 Mn at 1.88 Å, 1 Cr at 1.97 Å, 4 Ca at 2.33–3.04 Å
O ×1 at 0.9602 0.7518 0.4418; neighbours 2 Mn at 1.91 Å, 3 Ca at 2.30–2.67 Å
O ×1 at 0.4810 0.7572 0.9908; neighbours 2 Mn at 1.91 Å, 4 Ca at 2.45–3.00 Å
O ×1 at 0.5327 0.7489 0.5411; neighbours 2 Mn at 1.90 Å, 4 Ca at 2.31–3.14 Å
O ×1 at 0.9930 0.2550 0.9232; neighbours 1 Mn at 1.89 Å, 1 Cr at 1.95 Å, 3 Ca at 2.34–3.14 Å
O ×1 at 0.0388 0.2474 0.4889; neighbours 2 Mn at 1.90–1.94 Å, 4 Ca at 2.36–3.14 Å
O ×1 at 0.5199 0.2641 0.0670; neighbours 2 Mn at 1.89–1.93 Å, 3 Ca at 2.33–2.80 Å
O ×1 at 0.4723 0.2495 0.4611; neighbours 2 Mn at 1.90–1.94 Å, 4 Ca at 2.31–2.93 Å
O ×1 at 0.2133 0.0280 0.0869; neighbours 1 Cr at 1.76 Å, 1 Mn at 2.19 Å, 2 Ca at 2.23–2.33 Å
O ×1 at 0.2513 0.9595 0.4886; neighbours 2 Mn at 1.89 Å, 4 Ca at 2.40–2.98 Å
O ×1 at 0.7893 0.0106 0.0659; neighbours 1 Cr at 1.76 Å, 1 Mn at 2.22 Å, 3 Ca at 2.34–3.06 Å
O ×1 at 0.7531 0.0375 0.5316; neighbours 2 Mn at 1.90–1.92 Å, 3 Ca at 2.40–2.73 Å
O ×1 at 0.2497 0.4914 0.0434; neighbours 2 Mn at 1.88–1.91 Å, 4 Ca at 2.31–3.04 Å
O ×1 at 0.2537 0.5360 0.4416; neighbours 2 Mn at 1.91–1.93 Å, 4 Ca at 2.32–3.08 Å
O ×1 at 0.7478 0.5258 0.9554; neighbours 2 Mn at 1.92 Å, 3 Ca at 2.38–2.51 Å
O ×1 at 0.7512 0.4675 0.5178; neighbours 2 Mn at 1.91 Å, 4 Ca at 2.42–3.11 Å
Volume 425.4 Å³ per formula unit, formation energy -2238 kcal/mol

---

### Ca8Mn7CrO20
Space group P1 (No. 1), 36 atoms in the conventional cell
Cell: a = 7.464 Å, b = 7.612 Å, c = 7.706 Å, α = 90.29 °, β = 90.75 °, γ = 90.95 °
Ca ×1 at 0.2548 0.7423 0.2743; neighbours 8 O at 2.31–3.02 Å
Ca ×1 at 0.2549 0.2950 0.2731; neighbours 8 O at 2.29–3.08 Å
Ca ×1 at 0.2515 0.7384 0.7527; neighbours 8 O at 2.27–3.02 Å
Ca ×1 at 0.2825 0.2705 0.7409; neighbours 9 O at 2.35–3.05 Å
Ca ×1 at 0.7524 0.7222 0.2465; neighbours 8 O at 2.27–2.75 Å
Ca ×1 at 0.7022 0.2475 0.2660; neighbours 9 O at 2.36–3.14 Å
Ca ×1 at 0.7426 0.7532 0.7259; neighbours 7 O at 2.25–2.85 Å
Ca ×1 at 0.7680 0.2935 0.7257; neighbours 8 O at 2.34–2.90 Å
Mn ×1 at 0.0082 0.4850 0.9925; neighbours 5 O at 1.85–2.23 Å
Mn ×1 at 0.9930 0.0107 0.4899; neighbours 5 O at 1.88–2.13 Å
Mn ×1 at 0.0037 0.5158 0.4984; neighbours 6 O at 1.90–2.12 Å
Mn ×1 at 0.4906 0.9789 0.0160; neighbours 5 O at 1.86–2.21 Å
Mn ×1 at 0.5127 0.4987 0.9985; neighbours 6 O at 1.90–2.20 Å
Mn ×1 at 0.4934 0.0032 0.5151; neighbours 5 O at 1.90–1.96 Å
Mn ×1 at 0.5042 0.5049 0.4978; neighbours 5 O at 1.88–1.93 Å
Cr ×1 at 0.0269 0.0254 0.0256; neighbours 3 O at 1.75 Å
O ×1 at 0.0174 0.2102 0.8920; neighbours 1 Cr at 1.75 Å, 1 Mn at 2.23 Å, 2 Ca at 2.34 Å
O ×1 at 0.9563 0.7661 0.4828; neighbours 2 Mn at 1.88–1.95 Å, 4 Ca at 2.38–3.02 Å
O ×1 at 0.0381 0.2604 0.5162; neighbours 2 Mn at 1.93–1.97 Å, 4 Ca at 2.50–3.14 Å
O ×1 at 0.6136 0.7704 0.9871; neighbours 2 Mn at 1.86–2.19 Å, 2 Ca at 2.25–2.27 Å
O ×1 at 0.4546 0.2196 0.0467; neighbours 2 Mn at 1.87–2.20 Å, 3 Ca at 2.38–2.70 Å
O ×1 at 0.4682 0.2533 0.4845; neighbours 2 Mn at 1.93 Å, 4 Ca at 2.29–2.90 Å
O ×1 at 0.2096 0.8841 0.0135; neighbours 1 Cr at 1.75 Å, 1 Mn at 2.21 Å, 2 Ca at 2.31 Å
O ×1 at 0.2621 0.5110 0.9556; neighbours 2 Mn at 1.90–1.93 Å, 4 Ca at 2.34–3.02 Å
O ×1 at 0.2432 0.9579 0.4934; neighbours 2 Mn at 1.90–1.92 Å, 4 Ca at 2.35–3.08 Å
O ×1 at 0.2584 0.5520 0.5214; neighbours 2 Mn at 1.89–1.92 Å, 4 Ca at 2.27–2.74 Å
O ×1 at 0.7575 0.4358 0.0284; neighbours 2 Mn at 1.91–1.93 Å, 3 Ca at 2.37–2.75 Å
O ×1 at 0.7498 0.0279 0.5672; neighbours 2 Mn at 1.92–1.96 Å, 3 Ca at 2.36–2.89 Å
O ×1 at 0.7527 0.4833 0.4693; neighbours 2 Mn at 1.88–1.90 Å, 4 Ca at 2.40–2.85 Å
O ×1 at 0.9144 0.0245 0.2240; neighbours 1 Cr at 1.75 Å, 1 Mn at 2.13 Å, 2 Ca at 2.36–2.59 Å
O ×1 at 0.0403 0.5149 0.2300; neighbours 2 Mn at 1.85–2.09 Å, 3 Ca at 2.36–2.69 Å
O ×1 at 0.9693 0.5642 0.7670; neighbours 2 Mn at 1.86–2.12 Å, 3 Ca at 2.26–2.55 Å
O ×1 at 0.5245 0.9433 0.2734; neighbours 2 Mn at 1.93–2.02 Å, 3 Ca at 2.42–2.65 Å
O ×1 at 0.4809 0.5350 0.2534; neighbours 2 Mn at 1.90–2.00 Å, 4 Ca at 2.34–2.77 Å
O ×1 at 0.4602 0.9918 0.7634; neighbours 2 Mn at 1.93–1.96 Å, 3 Ca at 2.46–2.82 Å
O ×1 at 0.5374 0.5090 0.7418; neighbours 2 Mn at 1.89–1.99 Å, 4 Ca at 2.39–2.78 Å
Volume 437.7 Å³ per formula unit, formation energy -2108 kcal/mol


# Relaxed crystal structure (±0.03 eV/atom)

### Ca4Mn3CrO12
Space group Pm (No. 6), 80 atoms in the conventional cell
Cell: a = 5.239 Å, b = 14.836 Å, c = 10.593 Å, β = 90.00 °
Ca ×1 at 0.9980 0.5000 0.0150
Ca ×1 at 0.9929 0.0000 0.0198
Ca ×1 at 0.9891 0.5000 0.5226
Ca ×1 at 0.9917 0.0000 0.5207
Ca ×2 at 0.0054 0.2496 0.4811
Ca ×2 at 0.0088 0.2498 0.9786
Ca ×2 at 0.4954 0.2490 0.2328
Ca ×2 at 0.4901 0.2501 0.7278
Ca ×1 at 0.5088 0.5000 0.2719
Ca ×1 at 0.5084 0.0000 0.2703
Ca ×1 at 0.5032 0.5000 0.7676
Ca ×1 at 0.5075 0.0000 0.7704
Mn ×2 at 0.5009 0.1249 0.0000
Mn ×2 at 0.4997 0.6247 0.5001
Mn ×2 at 0.4994 0.1247 0.5001
Mn ×2 at 0.0005 0.1246 0.2500
Mn ×2 at 0.9992 0.6257 0.7492
Mn ×2 at 0.9997 0.1249 0.7500
Cr ×2 at 0.4981 0.6260 0.9993
Cr ×2 at 0.9981 0.6249 0.2500
O ×2 at 0.2184 0.3589 0.1027
O ×2 at 0.2113 0.8555 0.1060
O ×2 at 0.2052 0.3569 0.6043
O ×2 at 0.2096 0.8568 0.6058
O ×2 at 0.7869 0.3938 0.3973
O ×2 at 0.7898 0.8936 0.3942
O ×2 at 0.7894 0.3914 0.8948
O ×2 at 0.7906 0.8931 0.8950
O ×2 at 0.7194 0.3923 0.1466
O ×2 at 0.7104 0.8930 0.1450
O ×2 at 0.7051 0.3927 0.6456
O ×2 at 0.7098 0.8936 0.6444
O ×2 at 0.2905 0.3587 0.3544
O ×2 at 0.2892 0.8568 0.3558
O ×2 at 0.2867 0.3564 0.8526
O ×2 at 0.2904 0.8560 0.8559
O ×2 at 0.5714 0.2501 0.0088
O ×2 at 0.5683 0.2498 0.5049
O ×1 at 0.4249 0.5000 0.4945
O ×1 at 0.4282 0.0000 0.4932
O ×1 at 0.4409 0.5000 0.9922
O ×1 at 0.4292 0.0000 0.9938
O ×1 at 0.0698 0.5000 0.2418
O ×1 at 0.0724 0.0000 0.2422
O ×1 at 0.0661 0.5000 0.7458
O ×1 at 0.0709 0.0000 0.7443
O ×2 at 0.9350 0.2502 0.2577
O ×2 at 0.9263 0.2495 0.7562
Volume 205.8 Å³ per formula unit, formation energy -2.562 eV/atom